## Crystal structure (calculated, ±0.03 eV per atom)

### Ba5Fe3W2O15
Space group Cm (No. 8), 100 atoms in the conventional cell
Cell: a = 17.986 Å, b = 8.059 Å, c = 12.716 Å, β = 134.99 °
Ba ×4; neighbours 12 O at 2.82–2.86 Å
Ba ×4; neighbours 12 O at 2.76–2.91 Å
Ba ×4; neighbours 12 O at 2.77–2.92 Å
Ba ×4; neighbours 12 O at 2.77–2.91 Å
Ba ×4; neighbours 12 O at 2.78–2.92 Å
Fe ×2; neighbours 6 O at 1.95–2.15 Å
Fe ×2; neighbours 6 O at 1.90–2.13 Å
Fe ×2; neighbours 6 O at 1.90–2.11 Å
Fe ×2; neighbours 6 O at 1.95–2.12 Å
Fe ×2; neighbours 6 O at 1.95–2.14 Å
Fe ×2; neighbours 6 O at 2.00–2.10 Å
W ×2; neighbours 6 O at 1.90–1.95 Å
W ×2; neighbours 6 O at 1.90–1.96 Å
W ×2; neighbours 6 O at 1.89–1.95 Å
W ×2; neighbours 6 O at 1.89–1.94 Å
O ×4; neighbours 1 W at 1.90 Å, 1 Fe at 2.13 Å, 4 Ba at 2.82–2.88 Å
O ×4; neighbours 1 W at 1.95 Å, 1 Fe at 2.09 Å, 4 Ba at 2.82–2.92 Å
O ×4; neighbours 1 W at 1.94 Å, 1 Fe at 2.09 Å, 4 Ba at 2.82–2.90 Å
O ×4; neighbours 2 Fe at 1.95–2.08 Å, 4 Ba at 2.76–2.79 Å
O ×4; neighbours 1 W at 1.91 Å, 1 Fe at 2.12 Å, 4 Ba at 2.83–2.90 Å
O ×2; neighbours 1 W at 1.89 Å, 1 Fe at 2.13 Å, 4 Ba at 2.87–2.89 Å
O ×2; neighbours 1 W at 1.94 Å, 1 Fe at 2.10 Å, 4 Ba at 2.83–2.89 Å
O ×2; neighbours 2 Fe at 1.90–2.10 Å, 4 Ba at 2.78 Å
O ×2; neighbours 1 W at 1.94 Å, 1 Fe at 2.07 Å, 4 Ba at 2.84 Å
O ×2; neighbours 1 W at 1.92 Å, 1 Fe at 2.14 Å, 4 Ba at 2.85–2.90 Å
O ×2; neighbours 2 Fe at 1.95–2.00 Å, 4 Ba at 2.77 Å
O ×2; neighbours 1 W at 1.94 Å, 1 Fe at 2.13 Å, 4 Ba at 2.86–2.91 Å
O ×2; neighbours 1 W at 1.95 Å, 1 Fe at 2.10 Å, 4 Ba at 2.83–2.87 Å
O ×2; neighbours 1 W at 1.94 Å, 1 Fe at 2.08 Å, 4 Ba at 2.83–2.87 Å
O ×2; neighbours 1 W at 1.89 Å, 1 Fe at 2.12 Å, 4 Ba at 2.86–2.91 Å
O ×2; neighbours 1 W at 1.90 Å, 1 Fe at 2.15 Å, 4 Ba at 2.82–2.86 Å
O ×2; neighbours 1 W at 1.96 Å, 1 Fe at 2.05 Å, 4 Ba at 2.86–2.91 Å
O ×2; neighbours 1 W at 1.94 Å, 1 Fe at 2.11 Å, 4 Ba at 2.86–2.92 Å
O ×2; neighbours 1 W at 1.92 Å, 1 Fe at 2.12 Å, 4 Ba at 2.83–2.87 Å
O ×2; neighbours 2 Fe at 1.95–2.00 Å, 4 Ba at 2.77 Å
O ×2; neighbours 1 W at 1.93 Å, 1 Fe at 2.12 Å, 4 Ba at 2.85–2.91 Å
O ×2; neighbours 2 Fe at 1.90–2.09 Å, 4 Ba at 2.77–2.79 Å
O ×2; neighbours 1 W at 1.95 Å, 1 Fe at 2.06 Å, 4 Ba at 2.87–2.89 Å
O ×2; neighbours 1 W at 1.92 Å, 1 Fe at 2.11 Å, 4 Ba at 2.85 Å
O ×2; neighbours 1 W at 1.90 Å, 1 Fe at 2.14 Å, 4 Ba at 2.82–2.88 Å
Volume 325.9 Å³ per formula unit, formation energy -66.40 eV per formula unit